# Relaxed crystal structures (computed, ±3 kJ/mol per atom)

### Mn2OF2
Space group C2/c (No. 15), 60 atoms in the conventional cell
Cell: a = 9.568 Å, b = 5.403 Å, c = 14.312 Å, β = 90.29 °
Mn ×8 at 0.0046 0.0267 0.1438
Mn ×8 at 0.1438 0.5373 0.3097
Mn ×8 at 0.1484 0.5090 0.0226
O ×8 at 0.0216 0.3652 0.4115
O ×4 at 0.0000 0.7665 0.2500
F ×8 at 0.1670 0.1906 0.2429
F ×8 at 0.1711 0.8284 0.4213
F ×8 at 0.1851 0.8680 0.0809
Volume 61.7 Å³ per formula unit, formation energy −1229 kJ/mol

---

### Mn3OF5
Space group P1 (No. 1), 18 atoms in the conventional cell
Cell: a = 5.701 Å, b = 5.814 Å, c = 7.518 Å, α = 73.29 °, β = 72.57 °, γ = 69.88 °
Mn ×1 at 0.0059 0.9847 0.0069
Mn ×1 at 0.3701 0.3031 0.1600
Mn ×1 at 0.9961 0.0001 0.4985
Mn ×1 at 0.3267 0.3194 0.6724
Mn ×1 at 0.6690 0.6829 0.3280
Mn ×1 at 0.6300 0.6947 0.8415
O ×1 at 0.6895 0.0228 0.1574
O ×1 at 0.3474 0.9613 0.8449
F ×1 at 0.0559 0.6161 0.1658
F ×1 at 0.6950 0.3139 0.4910
F ×1 at 0.7423 0.7741 0.5612
F ×1 at 0.1162 0.0850 0.1929
F ×1 at 0.4324 0.4467 0.8605
F ×1 at 0.5654 0.5840 0.1173
F ×1 at 0.8936 0.9076 0.8071
F ×1 at 0.2353 0.2210 0.4612
F ×1 at 0.2960 0.6850 0.4967
F ×1 at 0.9333 0.3978 0.8366
Volume 109.2 Å³ per formula unit, formation energy −2370 kJ/mol

---

### Mn6O5F7
Space group P1 (No. 1), 36 atoms in the conventional cell
Cell: a = 4.628 Å, b = 5.639 Å, c = 15.362 Å, α = 86.49 °, β = 86.41 °, γ = 84.71 °
Mn ×1 at 0.0073 0.8457 0.4157
Mn ×1 at 0.9809 0.1688 0.2429
Mn ×1 at 0.9891 0.8557 0.0866
Mn ×1 at 0.9647 0.8351 0.7502
Mn ×1 at 0.9604 0.1606 0.5751
Mn ×1 at 0.9806 0.1662 0.9022
Mn ×1 at 0.4780 0.6329 0.5948
Mn ×1 at 0.5136 0.6670 0.9197
Mn ×1 at 0.5216 0.6615 0.2538
Mn ×1 at 0.5252 0.3886 0.0907
Mn ×1 at 0.5195 0.3452 0.4088
Mn ×1 at 0.5169 0.3589 0.7527
O ×1 at 0.7754 0.1340 0.1437
O ×1 at 0.7706 0.0990 0.4591
O ×1 at 0.7519 0.0995 0.7980
O ×1 at 0.7445 0.6436 0.1464
O ×1 at 0.7318 0.3871 0.3017
O ×1 at 0.7038 0.3906 0.6444
O ×1 at 0.7466 0.6145 0.8197
O ×1 at 0.2812 0.6205 0.0311
O ×1 at 0.2922 0.6218 0.3621
O ×1 at 0.2452 0.5938 0.6995
F ×1 at 0.7867 0.8788 0.3107
F ×1 at 0.7436 0.8738 0.6337
F ×1 at 0.7576 0.8950 0.9738
F ×1 at 0.7397 0.6047 0.4840
F ×1 at 0.7499 0.4008 0.9817
F ×1 at 0.2720 0.4038 0.1929
F ×1 at 0.2877 0.3621 0.5171
F ×1 at 0.3087 0.3782 0.8670
F ×1 at 0.2484 0.9053 0.1997
F ×1 at 0.2296 0.8548 0.5233
F ×1 at 0.2243 0.1197 0.3445
F ×1 at 0.2131 0.0938 0.0265
F ×1 at 0.2379 0.8724 0.8596
F ×1 at 0.1999 0.0660 0.6867
Volume 198.9 Å³ per formula unit, formation energy −4182 kJ/mol

---

### Mn6OF11
Space group P-1 (No. 2), 36 atoms in the conventional cell
Cell: a = 4.880 Å, b = 5.778 Å, c = 15.793 Å, α = 91.09 °, β = 90.46 °, γ = 90.86 °
Mn ×2 at 0.0058 0.8377 0.5860
Mn ×2 at 0.0107 0.1835 0.7588
Mn ×2 at 0.9878 0.8182 0.9234
Mn ×2 at 0.4933 0.6684 0.4156
Mn ×2 at 0.5006 0.6373 0.0741
Mn ×2 at 0.5024 0.6802 0.7523
O ×2 at 0.2924 0.4011 0.0233
F ×2 at 0.2417 0.9115 0.6958
F ×2 at 0.2183 0.8831 0.3555
F ×2 at 0.2276 0.8900 0.0306
F ×2 at 0.2538 0.1339 0.8699
F ×2 at 0.2317 0.1067 0.5244
F ×2 at 0.2065 0.1040 0.1926
F ×2 at 0.2558 0.6152 0.8556
F ×2 at 0.2728 0.4013 0.6940
F ×2 at 0.2743 0.6085 0.5281
F ×2 at 0.2636 0.3890 0.3564
F ×2 at 0.2893 0.6090 0.1819
Volume 222.6 Å³ per formula unit, formation energy −4992 kJ/mol

# Relaxed crystal structures (±0.03 eV/atom)

### Mn6O7F5
Space group P1 (No. 1), 36 atoms in the conventional cell
Cell: a = 4.459 Å, b = 5.542 Å, c = 14.961 Å, α = 90.56 °, β = 91.39 °, γ = 90.21 °
Mn ×1; neighbours 4 O at 1.86–2.08 Å, 2 F at 1.93–2.21 Å
Mn ×1; neighbours 3 O at 1.88–1.94 Å, 3 F at 2.02–2.09 Å
Mn ×1; neighbours 4 O at 1.87–2.08 Å, 2 F at 1.92–2.21 Å
Mn ×1; neighbours 4 O at 1.87–2.14 Å, 2 F at 1.96–2.26 Å
Mn ×1; neighbours 3 O at 1.88–1.94 Å, 3 F at 2.00–2.07 Å
Mn ×1; neighbours 2 O at 1.86–1.87 Å, 4 F at 1.93–2.10 Å
Mn ×1; neighbours 4 O at 1.90–1.98 Å, 2 F at 2.05–2.07 Å
Mn ×1; neighbours 3 O at 1.87–1.93 Å, 3 F at 2.02–2.08 Å
Mn ×1; neighbours 4 O at 1.91–1.97 Å, 2 F at 2.05–2.10 Å
Mn ×1; neighbours 4 O at 1.79–1.96 Å, 2 F at 1.93–2.01 Å
Mn ×1; neighbours 4 O at 1.79–1.95 Å, 2 F at 1.93–2.00 Å
Mn ×1; neighbours 3 O at 1.85–1.98 Å, 3 F at 1.96–2.14 Å
O ×1; neighbours 3 Mn at 1.86–1.94 Å
O ×1; neighbours 3 Mn at 1.87–1.95 Å
O ×1; neighbours 3 Mn at 1.87–1.90 Å
O ×1; neighbours 3 Mn at 1.88–1.99 Å
O ×1; neighbours 3 Mn at 1.88–2.00 Å
O ×1; neighbours 3 Mn at 1.86–1.99 Å
O ×1; neighbours 3 Mn at 1.79–2.08 Å
O ×1; neighbours 3 Mn at 1.79–2.08 Å
O ×1; neighbours 3 Mn at 1.85–2.14 Å
O ×1; neighbours 3 Mn at 1.93 Å
O ×1; neighbours 3 Mn at 1.81–1.97 Å
O ×1; neighbours 3 Mn at 1.91–1.95 Å
O ×1; neighbours 3 Mn at 1.81–1.98 Å
O ×1; neighbours 3 Mn at 1.92–1.96 Å
F ×1; neighbours 3 Mn at 1.93–2.10 Å
F ×1; neighbours 3 Mn at 2.00–2.07 Å
F ×1; neighbours 3 Mn at 1.93–2.08 Å
F ×1; neighbours 3 Mn at 1.93–2.14 Å
F ×1; neighbours 3 Mn at 1.92–2.09 Å
F ×1; neighbours 3 Mn at 1.93–2.07 Å
F ×1; neighbours 3 Mn at 2.00–2.21 Å
F ×1; neighbours 3 Mn at 2.01–2.21 Å
F ×1; neighbours 3 Mn at 1.96–2.10 Å
F ×1; neighbours 3 Mn at 1.96–2.26 Å
Volume 184.8 Å³ per formula unit, formation energy -2.211 eV/atom

---

### Mn6O7F5
Space group P1 (No. 1), 36 atoms in the conventional cell
Cell: a = 4.486 Å, b = 5.493 Å, c = 15.049 Å, α = 89.99 °, β = 89.35 °, γ = 89.44 °
Mn ×1; neighbours 3 O at 1.99 Å, 3 F at 2.14–2.19 Å
Mn ×1; neighbours 4 O at 1.89–2.12 Å, 2 F at 2.06–2.24 Å
Mn ×1; neighbours 3 O at 1.90–1.96 Å, 3 F at 2.00–2.06 Å
Mn ×1; neighbours 4 O at 1.90–2.10 Å, 2 F at 2.03–2.20 Å
Mn ×1; neighbours 4 F at 1.89–2.12 Å, 2 O at 1.90–1.92 Å
Mn ×1; neighbours 3 O at 1.82–2.04 Å, 3 F at 1.94–2.21 Å
Mn ×1; neighbours 4 O at 1.88–2.01 Å, 2 F at 2.12 Å
Mn ×1; neighbours 4 O at 1.80–1.90 Å, 2 F at 2.00–2.03 Å
Mn ×1; neighbours 4 O at 1.82–1.94 Å, 2 F at 1.93–1.97 Å, 1 Mn at 2.81 Å
Mn ×1; neighbours 4 O at 1.90–1.98 Å, 2 F at 2.07–2.10 Å
Mn ×1; neighbours 4 O at 1.81–1.91 Å, 2 F at 1.94–2.00 Å, 1 Mn at 2.81 Å
Mn ×1; neighbours 3 O at 1.84–1.96 Å, 3 F at 1.91–2.12 Å
O ×1; neighbours 3 Mn at 1.88–1.99 Å
O ×1; neighbours 3 Mn at 1.90–2.01 Å
O ×1; neighbours 3 Mn at 1.82–1.96 Å
O ×1; neighbours 3 Mn at 1.89–1.98 Å
O ×1; neighbours 3 Mn at 1.82–1.99 Å
O ×1; neighbours 3 Mn at 1.82–2.12 Å
O ×1; neighbours 3 Mn at 1.81–2.00 Å
O ×1; neighbours 3 Mn at 1.84–2.10 Å
O ×1; neighbours 3 Mn at 1.80–2.04 Å
O ×1; neighbours 3 Mn at 1.90–1.97 Å
O ×1; neighbours 3 Mn at 1.92–1.96 Å
O ×1; neighbours 3 Mn at 1.82–2.01 Å
O ×1; neighbours 3 Mn at 1.90–1.97 Å
O ×1; neighbours 3 Mn at 1.92–1.95 Å
F ×1; neighbours 3 Mn at 1.94–2.16 Å
F ×1; neighbours 3 Mn at 1.93–2.10 Å
F ×1; neighbours 3 Mn at 1.89–2.13 Å
F ×1; neighbours 3 Mn at 1.96–2.12 Å
F ×1; neighbours 3 Mn at 1.97–2.24 Å
F ×1; neighbours 3 Mn at 1.89–2.14 Å
F ×1; neighbours 3 Mn at 2.00–2.19 Å
F ×1; neighbours 3 Mn at 1.94–2.07 Å
F ×1; neighbours 3 Mn at 2.00–2.21 Å
F ×1; neighbours 3 Mn at 1.91–2.20 Å
Volume 185.4 Å³ per formula unit, formation energy -2.212 eV/atom

---

### Mn5O3F5
Space group Cc (No. 9), 52 atoms in the conventional cell
Cell: a = 10.734 Å, b = 6.354 Å, c = 10.890 Å, β = 108.72 °
Mn ×4; neighbours 3 O at 2.07–2.18 Å, 3 F at 2.12–2.22 Å
Mn ×4; neighbours 3 O at 2.00–2.07 Å, 1 F at 2.16 Å
Mn ×4; neighbours 2 O at 2.06–2.11 Å, 4 F at 2.11–2.22 Å
Mn ×4; neighbours 2 O at 2.05–2.13 Å, 4 F at 2.09–2.25 Å
Mn ×4; neighbours 2 O at 1.86 Å, 4 F at 1.96–2.42 Å
O ×4; neighbours 4 Mn at 2.00–2.07 Å
O ×4; neighbours 4 Mn at 1.86–2.17 Å
O ×4; neighbours 4 Mn at 1.86–2.18 Å
F ×4; neighbours 4 Mn at 2.16–2.42 Å
F ×4; neighbours 3 Mn at 2.11–2.13 Å
F ×4; neighbours 3 Mn at 1.96–2.22 Å
F ×4; neighbours 3 Mn at 2.09–2.12 Å
F ×4; neighbours 3 Mn at 1.96–2.21 Å
Volume 175.9 Å³ per formula unit, formation energy -2.486 eV/atom

---

### Mn2OF3
Space group Amm2 (No. 38), 48 atoms in the conventional cell
Cell: a = 12.125 Å, b = 6.965 Å, c = 6.748 Å
Mn ×2; neighbours 1 O at 2.04 Å, 5 F at 2.12–2.15 Å
Mn ×4; neighbours 1 O at 2.04 Å, 5 F at 2.07–2.20 Å
Mn ×2; neighbours 1 O at 2.04 Å, 5 F at 2.06–2.24 Å
Mn ×4; neighbours 2 O at 1.87 Å, 4 F at 1.98–2.10 Å
Mn ×4; neighbours 2 O at 1.87 Å, 4 F at 2.02–2.16 Å
O ×4; neighbours 3 Mn at 1.87–2.04 Å
O ×2; neighbours 3 Mn at 1.87–2.04 Å
O ×2; neighbours 3 Mn at 1.88–2.04 Å
F ×8; neighbours 3 Mn at 2.02–2.12 Å
F ×8; neighbours 3 Mn at 2.06–2.10 Å
F ×2; neighbours 3 Mn at 2.12–2.15 Å
F ×4; neighbours 3 Mn at 1.98–2.20 Å
F ×2; neighbours 3 Mn at 2.02–2.24 Å
Volume 71.2 Å³ per formula unit, formation energy -2.616 eV/atom

---

### MnOF
Space group P1 (No. 1), 24 atoms in the conventional cell
Cell: a = 4.503 Å, b = 4.993 Å, c = 11.326 Å, α = 89.75 °, β = 87.08 °, γ = 89.89 °
Mn ×1; neighbours 3 O at 1.89–1.94 Å, 3 F at 1.95–2.17 Å
Mn ×1; neighbours 3 O at 1.83–1.96 Å, 3 F at 1.98–2.20 Å
Mn ×1; neighbours 3 O at 1.83–1.96 Å, 3 F at 2.01–2.13 Å
Mn ×1; neighbours 3 O at 1.86–2.11 Å, 3 F at 1.93–2.20 Å
Mn ×1; neighbours 3 O at 1.89–1.92 Å, 3 F at 1.90–2.21 Å
Mn ×1; neighbours 3 O at 1.87–1.98 Å, 3 F at 1.95–2.16 Å
Mn ×1; neighbours 3 O at 1.87–1.97 Å, 3 F at 1.94–2.13 Å
Mn ×1; neighbours 3 O at 1.86–2.07 Å, 3 F at 1.93–2.33 Å
O ×1; neighbours 3 Mn at 1.83–2.11 Å
O ×1; neighbours 3 Mn at 1.89–1.96 Å
O ×1; neighbours 3 Mn at 1.83–2.07 Å
O ×1; neighbours 3 Mn at 1.86–1.96 Å
O ×1; neighbours 3 Mn at 1.87–1.89 Å
O ×1; neighbours 3 Mn at 1.87–1.97 Å
O ×1; neighbours 3 Mn at 1.87–1.98 Å
O ×1; neighbours 3 Mn at 1.86–1.95 Å
F ×1; neighbours 3 Mn at 1.95–2.13 Å
F ×1; neighbours 3 Mn at 1.94–2.11 Å
F ×1; neighbours 3 Mn at 1.93–2.21 Å
F ×1; neighbours 3 Mn at 1.90–2.33 Å
F ×1; neighbours 3 Mn at 1.98–2.16 Å
F ×1; neighbours 3 Mn at 1.95–2.13 Å
F ×1; neighbours 3 Mn at 1.96–2.17 Å
F ×1; neighbours 3 Mn at 1.93–2.20 Å
Volume 31.8 Å³ per formula unit, formation energy -2.324 eV/atom

---

### Mn4O7F
Space group Cc (No. 9), 48 atoms in the conventional cell
Cell: a = 9.673 Å, b = 8.709 Å, c = 5.370 Å, β = 90.68 °
Mn ×4; neighbours 5 O at 1.84–1.91 Å, 1 F at 1.96 Å, 1 Mn at 2.78 Å
Mn ×4; neighbours 5 O at 1.87–1.95 Å, 1 F at 2.14 Å
Mn ×4; neighbours 5 O at 1.83–1.96 Å, 1 F at 1.95 Å, 1 Mn at 2.78 Å
Mn ×4; neighbours 6 O at 1.83–1.98 Å
O ×4; neighbours 3 Mn at 1.90–1.95 Å
O ×4; neighbours 3 Mn at 1.89–1.98 Å
O ×4; neighbours 3 Mn at 1.88–1.91 Å
O ×4; neighbours 3 Mn at 1.84–1.90 Å
O ×4; neighbours 3 Mn at 1.83–1.96 Å
O ×4; neighbours 3 Mn at 1.88–1.97 Å
O ×4; neighbours 3 Mn at 1.83–1.93 Å
F ×4; neighbours 3 Mn at 1.95–2.14 Å
Volume 113.1 Å³ per formula unit, formation energy -1.913 eV/atom